## Relaxed crystal structure (calculated, machine-learned potential, ±0.7 kcal/mol per atom)

### Sr6MgW4O18
Space group P-1 (No. 2), 29 atoms in the conventional cell
Cell: a = 6.765 Å, b = 7.486 Å, c = 8.495 Å, α = 72.30 °, β = 89.16 °, γ = 89.41 °
Sr ×2 at 0.3567 0.1644 0.7853; neighbours 8 O at 2.45–2.78 Å
Sr ×2 at 0.2187 0.6552 0.9709; neighbours 9 O at 2.52–3.20 Å
Sr ×2 at 0.9027 0.2533 0.4956; neighbours 8 O at 2.45–3.19 Å
Mg ×1 at 0.5000 0.0000 0.5000; neighbours 6 O at 1.93–2.27 Å
W ×2 at 0.2007 0.1316 0.1752; neighbours 6 O at 1.81–2.21 Å, 1 W at 2.78 Å
W ×2 at 0.6518 0.6434 0.6478; neighbours 6 O at 1.79–2.19 Å, 1 W at 2.78 Å
O ×2 at 0.7066 0.0658 0.8933; neighbours 1 W at 1.85 Å, 3 Sr at 2.57–2.78 Å
O ×2 at 0.1717 0.2998 0.9723; neighbours 1 W at 1.81 Å, 3 Sr at 2.45–2.71 Å
O ×2 at 0.2206 0.0843 0.4304; neighbours 1 Mg at 2.03 Å, 2 W at 2.09–2.13 Å, 2 Sr at 2.56–2.62 Å
O ×2 at 0.5360 0.4515 0.7990; neighbours 1 W at 1.79 Å, 3 Sr at 2.51–3.20 Å
O ×2 at 0.5082 0.8293 0.7710; neighbours 2 W at 2.07–2.19 Å, 1 Mg at 2.27 Å, 2 Sr at 2.65–2.74 Å
O ×2 at 0.9080 0.6140 0.7699; neighbours 2 W at 2.01–2.21 Å, 3 Sr at 2.51–2.80 Å
O ×2 at 0.2085 0.4204 0.5173; neighbours 1 W at 1.86 Å, 3 Sr at 2.47–2.69 Å
O ×2 at 0.5413 0.2482 0.5159; neighbours 1 W at 1.91 Å, 1 Mg at 1.93 Å, 2 Sr at 2.45–2.50 Å
O ×2 at 0.9492 0.0362 0.2267; neighbours 1 W at 1.85 Å, 4 Sr at 2.59–3.19 Å
Volume 409.8 Å³ per formula unit, formation energy -1854 kcal/mol

* * *

## Relaxed crystal structures (±5 kJ/mol per atom)

### YWO5
Space group P2_1/c (No. 14), 28 atoms in the conventional cell
Cell: a = 5.310 Å, b = 12.358 Å, c = 6.842 Å, β = 118.18 °
Y ×4 at 0.3456 0.4391 0.2183; neighbours 8 O at 2.28–2.37 Å
W ×4 at 0.0944 0.1334 0.1539; neighbours 5 O at 1.74–2.52 Å
O ×4 at 0.5322 0.0579 0.4793; neighbours 1 O at 1.53 Å, 2 Y at 2.28 Å, 1 W at 2.52 Å
O ×4 at 0.0183 0.5761 0.1542; neighbours 1 W at 1.82 Å, 2 Y at 2.31–2.37 Å
O ×4 at 0.2917 0.0562 0.0385; neighbours 1 W at 1.85 Å, 2 Y at 2.34 Å
O ×4 at 0.2394 0.2622 0.2455; neighbours 1 W at 1.75 Å, 1 Y at 2.29 Å
O ×4 at 0.2274 0.8404 0.0828; neighbours 1 W at 1.74 Å, 1 Y at 2.36 Å
Volume 98.9 Å³ per formula unit, formation energy -1843 kJ/mol

### Mg6LaNi
Space group Amm2 (No. 38), 16 atoms in the conventional cell
Cell: a = 4.716 Å, b = 6.145 Å, c = 12.791 Å
La ×2 at 0.0000 0.5000 0.2120; neighbours 2 Ni at 3.15 Å, 14 Mg at 3.16–4.05 Å, 2 La at 4.72 Å
Mg ×4 at 0.5000 0.7487 0.0561; neighbours 1 Ni at 2.78 Å, 6 Mg at 2.87–3.09 Å, 2 La at 3.45 Å
Mg ×2 at 0.5000 0.0000 0.3045; neighbours 6 Mg at 3.17–3.23 Å, 2 Ni at 3.20 Å, 4 La at 4.05 Å
Mg ×4 at 0.0000 0.2514 0.4284; neighbours 7 Mg at 2.87–3.23 Å, 2 Ni at 2.89 Å, 2 La at 3.16–3.94 Å
Mg ×2 at 0.0000 0.0000 0.1393; neighbours 8 Mg at 3.01–3.17 Å, 2 La at 3.21 Å
Ni ×2 at 0.5000 0.5000 0.3757; neighbours 8 Mg at 2.78–3.20 Å, 2 La at 3.15 Å
Volume 185.3 Å³ per formula unit, formation energy 28 kJ/mol

### ScGaO3
Space group Pnma (No. 62), 20 atoms in the conventional cell
Cell: a = 5.326 Å, b = 7.433 Å, c = 5.002 Å
Sc ×4 at 0.4279 0.7500 0.0251; neighbours 8 O at 2.06–2.68 Å
Ga ×4 at 0.0000 0.0000 0.0000; neighbours 6 O at 1.94–2.01 Å
O ×4 at 0.9407 0.2500 0.1383; neighbours 2 Ga at 2.01 Å, 2 Sc at 2.06–2.13 Å
O ×8 at 0.6910 0.5705 0.1871; neighbours 2 Ga at 1.94–1.96 Å, 3 Sc at 2.10–2.68 Å
Volume 49.5 Å³ per formula unit, formation energy -1483 kJ/mol

### La7SmMnFe7O20
Space group P1 (No. 1), 144 atoms in the conventional cell
Cell: a = 10.935 Å, b = 11.490 Å, c = 17.735 Å, α = 108.90 °, β = 107.80 °, γ = 90.08 °
La: neighbours 8 to 9 O at 2.32–3.41 Å
Sm: neighbours 7 to 8 O at 2.28–3.25 Å
Mn: neighbours 4 O at 1.98–2.12 Å
Fe: neighbours 4 to 6 O at 1.90–2.29 Å
O: neighbours 0 to 2 Fe at 1.90–2.29 Å, 1 to 4 La at 2.32–3.41 Å, 0 to 2 Sm at 2.28–3.25 Å, 0 to 2 Mn at 1.98–2.12 Å
Volume 498.7 Å³ per formula unit, formation energy -9310 kJ/mol

### NdYZn2
Space group Fm-3m (No. 225), 16 atoms in the conventional cell
Cell: a = 7.209 Å
Nd ×4 at 0.5000 0.5000 0.5000; neighbours 8 Zn at 3.12 Å, 6 Y at 3.60 Å
Y ×4 at 0.5000 0.0000 0.5000; neighbours 8 Zn at 3.12 Å, 6 Nd at 3.60 Å
Zn ×8 at 0.7500 0.7500 0.2500; neighbours 4 Y at 3.12 Å, 4 Nd at 3.12 Å
Volume 93.7 Å³ per formula unit, formation energy -132 kJ/mol
Same arrangement of atoms: Mg2TmLu, Li2EuIn, ErTmCd2, NaCaPb2

### Ni2Ti4O
Space group F-43m (No. 216), 112 atoms in the conventional cell
Cell: a = 11.306 Å
Ti ×24 at 0.2500 0.2500 0.5667; neighbours 2 O at 2.10 Å, 4 Ni at 2.63–2.95 Å, 6 Ti at 2.93–2.95 Å
Ti ×24 at 0.5000 0.5000 0.6907; neighbours 2 O at 2.13 Å, 2 Ti at 2.67 Å, 4 Ni at 2.87 Å
Ti ×16 at 0.6663 0.6663 0.3337; neighbours 3 Ni at 2.48 Å, 9 Ti at 2.67–2.95 Å
Ni ×16 at 0.8769 0.3769 0.6231; neighbours 3 Ni at 2.44 Å, 9 Ti at 2.48–2.95 Å
Ni ×16 at 0.0862 0.5862 0.4138; neighbours 6 Ni at 2.44–2.76 Å, 6 Ti at 2.63–2.87 Å
O ×16 at 0.3748 0.3748 0.6252; neighbours 6 Ti at 2.10–2.13 Å
Volume 90.3 Å³ per formula unit, formation energy -623 kJ/mol

### KInF3
Space group Fm-3m (No. 225), 40 atoms in the conventional cell
Cell: a = 9.152 Å
K ×8 at 0.2500 0.7500 0.2500; neighbours 12 F at 3.24 Å
In ×4 at 0.5000 0.0000 0.0000; neighbours 6 F at 2.52 Å
In ×4 at 0.5000 0.5000 0.0000; neighbours 6 F at 2.06 Å
F ×24 at 0.7247 0.5000 0.0000; neighbours 2 In at 2.06–2.52 Å, 4 K at 3.24 Å
Volume 95.8 Å³ per formula unit, formation energy -1253 kJ/mol
Same arrangement of atoms: RbInF3, RbInI3, KInBr3, BaBiO3

### AgCrHfS4
Space group P1 (No. 1), 28 atoms in the conventional cell
Cell: a = 6.103 Å, b = 7.124 Å, c = 13.523 Å, α = 105.23 °, β = 90.60 °, γ = 90.00 °
Hf ×1 at 0.0018 0.4883 0.7519; neighbours 6 S at 2.48–2.58 Å
Hf ×1 at 0.5015 0.7488 0.2485; neighbours 6 S at 2.51–2.53 Å
Hf ×1 at 0.5000 0.2484 0.2489; neighbours 6 S at 2.52–2.54 Å
Hf ×1 at 0.4999 0.7686 0.7524; neighbours 6 S at 2.48–2.61 Å
Cr ×1 at 0.9992 0.9970 0.2480; neighbours 6 S at 2.41–2.45 Å
Cr ×1 at 0.9997 0.0046 0.7522; neighbours 6 S at 2.40–2.46 Å
Cr ×1 at 0.9989 0.5007 0.2494; neighbours 6 S at 2.40–2.45 Å
Cr ×1 at 0.5008 0.2528 0.7509; neighbours 6 S at 2.40–2.43 Å
Ag ×1 at 0.5896 0.0253 1.0000; neighbours 4 S at 2.54–2.68 Å
Ag ×1 at 0.4007 0.4713 0.4983; neighbours 4 S at 2.52–2.72 Å
Ag ×1 at 0.9348 0.9619 0.5033; neighbours 5 S at 2.49–3.24 Å
Ag ×1 at 0.0683 0.5183 0.9933; neighbours 4 S at 2.53–2.65 Å
S ×1 at 0.1566 0.7979 0.3521; neighbours 2 Cr at 2.40–2.44 Å, 1 Ag at 2.49 Å, 1 Hf at 2.51 Å
S ×1 at 0.1758 0.1899 0.6457; neighbours 2 Cr at 2.40–2.45 Å, 1 Hf at 2.48 Å, 1 Ag at 2.61 Å
S ×1 at 0.8475 0.1966 0.1446; neighbours 2 Cr at 2.42 Å, 1 Hf at 2.53 Å, 1 Ag at 2.54 Å
S ×1 at 0.8486 0.8136 0.8606; neighbours 1 Cr at 2.43 Å, 2 Hf at 2.54–2.58 Å, 1 Ag at 2.63 Å
S ×1 at 0.8433 0.6993 0.1439; neighbours 2 Cr at 2.41–2.44 Å, 1 Hf at 2.51 Å, 1 Ag at 2.53 Å
S ×1 at 0.8249 0.2884 0.8574; neighbours 2 Cr at 2.40 Å, 1 Hf at 2.52 Å, 1 Ag at 2.57 Å
S ×1 at 0.1506 0.3017 0.3532; neighbours 2 Cr at 2.42–2.44 Å, 1 Ag at 2.52 Å, 1 Hf at 2.54 Å
S ×1 at 0.1545 0.7038 0.6428; neighbours 1 Cr at 2.46 Å, 2 Hf at 2.53–2.57 Å, 2 Ag at 2.68–3.24 Å
S ×1 at 0.3207 0.9416 0.1380; neighbours 1 Cr at 2.44 Å, 2 Hf at 2.53–2.54 Å, 1 Ag at 2.68 Å
S ×1 at 0.3273 0.0733 0.8576; neighbours 2 Cr at 2.42 Å, 1 Hf at 2.50 Å, 1 Ag at 2.58 Å
S ×1 at 0.6776 0.5562 0.3600; neighbours 1 Cr at 2.45 Å, 2 Hf at 2.52–2.54 Å, 1 Ag at 2.72 Å
S ×1 at 0.6576 0.4404 0.6431; neighbours 1 Cr at 2.42 Å, 2 Hf at 2.52–2.61 Å, 1 Ag at 2.55 Å
S ×1 at 0.6772 0.0539 0.3590; neighbours 1 Cr at 2.45 Å, 2 Hf at 2.52 Å, 1 Ag at 2.71 Å
S ×1 at 0.6704 0.9630 0.6457; neighbours 2 Cr at 2.42 Å, 1 Hf at 2.48 Å, 1 Ag at 2.52 Å
S ×1 at 0.3216 0.4435 0.1390; neighbours 1 Cr at 2.45 Å, 2 Hf at 2.53 Å, 1 Ag at 2.65 Å
S ×1 at 0.3506 0.5509 0.8601; neighbours 1 Cr at 2.43 Å, 2 Hf at 2.54–2.56 Å, 1 Ag at 2.56 Å
Volume 141.8 Å³ per formula unit, formation energy -751 kJ/mol